Crystal structures (computed, from a machine-learned potential, ±1.2 kcal/mol per atom)

Ca2Mg
Space group Cmcm (No. 63), 12 atoms in the conventional cell
Cell: a = 4.017 Å, b = 17.905 Å, c = 5.892 Å
Ca ×4 at 0.5000 0.9185 0.2500; neighbours 6 Mg at 3.42–3.57 Å, 8 Ca at 3.93–4.15 Å
Ca ×4 at 0.0000 0.7271 0.2500; neighbours 2 Mg at 3.41 Å, 10 Ca at 3.66–4.02 Å
Mg ×4 at 0.5000 0.5730 0.2500; neighbours 8 Ca at 3.41–3.57 Å
Volume 105.9 Å³ per formula unit, formation energy -1 kcal/mol

---

CaMg
Space group P-6m2 (No. 187), 6 atoms in the conventional cell
Cell: a = 3.714 Å, c = 16.667 Å
Ca ×1 at 0.6667 0.3333 0.5000; neighbours 12 Ca at 3.71–3.90 Å
Ca ×2 at 0.3333 0.6667 0.3046; neighbours 3 Mg at 3.47 Å, 9 Ca at 3.71–3.90 Å
Mg ×2 at 0.6667 0.3333 0.1408; neighbours 3 Mg at 3.18 Å, 3 Ca at 3.47 Å
Mg ×1 at 0.3333 0.6667 0.0000; neighbours 6 Mg at 3.18 Å
Volume 66.4 Å³ per formula unit, formation energy 4 kcal/mol

---

CaMg5
Space group C2/m (No. 12), 12 atoms in the conventional cell
Cell: a = 11.465 Å, b = 3.922 Å, c = 7.169 Å, β = 108.17 °
Ca ×2 at 0.0000 0.0000 0.0000; neighbours 12 Mg at 3.32–3.58 Å, 2 Ca at 3.92 Å
Mg ×4 at 0.6764 0.0000 0.8202; neighbours 7 Mg at 3.12–3.34 Å, 3 Ca at 3.35–3.53 Å
Mg ×4 at 0.6719 0.0000 0.3524; neighbours 7 Mg at 3.03–3.34 Å, 2 Ca at 3.32 Å
Mg ×2 at 0.0000 0.0000 0.5000; neighbours 8 Mg at 3.19–3.21 Å, 2 Ca at 3.58 Å
Volume 153.1 Å³ per formula unit, formation energy 1 kcal/mol

---

CaMg5
Space group P-6m2 (No. 187), 6 atoms in the conventional cell
Cell: a = 3.383 Å, c = 15.732 Å
Ca ×1 at 0.0000 0.0000 0.5000; neighbours 6 Ca at 3.38 Å, 6 Mg at 3.45 Å
Mg ×2 at 0.6667 0.3333 0.3191; neighbours 9 Mg at 3.19–3.38 Å, 3 Ca at 3.45 Å
Mg ×2 at 0.0000 0.0000 0.1589; neighbours 12 Mg at 3.17–3.38 Å
Mg ×1 at 0.6667 0.3333 0.0000; neighbours 12 Mg at 3.17–3.38 Å
Volume 155.9 Å³ per formula unit, formation energy 11 kcal/mol


CaMg
Space group C2/m (No. 12), 12 atoms in the conventional cell
Cell: a = 11.686 Å, b = 5.482 Å, c = 6.855 Å, β = 119.74 °
Ca ×2; neighbours 6 Mg at 3.43–3.65 Å, 6 Ca at 3.71–3.78 Å
Ca ×4; neighbours 7 Mg at 3.35–3.75 Å, 6 Ca at 3.71–3.84 Å
Mg ×4; neighbours 3 Mg at 3.12–3.23 Å, 7 Ca at 3.47–3.75 Å
Mg ×2; neighbours 2 Mg at 3.12 Å, 6 Ca at 3.35–3.43 Å
Volume 63.6 Å³ per formula unit, formation energy −1 kcal/mol

Ca3Mg
Space group I4/mmm (No. 139), 8 atoms in the conventional cell
Cell: a = 5.269 Å, c = 10.626 Å
Ca ×2; neighbours 4 Mg at 3.73 Å, 8 Ca at 3.74 Å
Ca ×4; neighbours 8 Ca at 3.73–3.74 Å, 4 Mg at 3.74 Å
Mg ×2; neighbours 12 Ca at 3.73–3.74 Å
Volume 147.5 Å³ per formula unit, formation energy 2 kcal/mol